# Relaxed crystal structure (calculated, from a machine-learned potential, ±1.2 kcal/mol per atom)

### Ca5HP3O13
Space group P2_1/c (No. 14), 88 atoms in the conventional cell
Cell: a = 9.379 Å, b = 6.851 Å, c = 18.757 Å, β = 119.97 °
Ca ×4 at 0.6759 0.5002 0.9206; neighbours 9 O at 2.34–3.02 Å
Ca ×4 at 0.6571 0.9975 0.9116; neighbours 9 O at 2.37–3.06 Å
Ca ×4 at 0.7545 0.7541 0.2534; neighbours 7 O at 2.33–2.69 Å
Ca ×4 at 0.0056 0.2427 0.8767; neighbours 7 O at 2.34–2.69 Å
Ca ×4 at 0.7462 0.2578 0.1264; neighbours 7 O at 2.33–2.69 Å
P ×4 at 0.6029 0.7563 0.0662; neighbours 4 O at 1.53 Å
P ×4 at 0.3683 0.7558 0.2345; neighbours 4 O at 1.53 Å
P ×4 at 0.9702 0.2520 0.0514; neighbours 4 O at 1.53 Å
H ×4 at 0.0010 0.9460 0.2491; neighbours 1 O at 0.97 Å
O ×4 at 0.6736 0.7622 0.0080; neighbours 1 P at 1.53 Å, 3 Ca at 2.37–2.69 Å
O ×4 at 0.5163 0.2612 0.1720; neighbours 1 P at 1.53 Å, 3 Ca at 2.39–2.69 Å
O ×4 at 0.8430 0.7448 0.9136; neighbours 1 P at 1.53 Å, 3 Ca at 2.34–2.69 Å
O ×4 at 0.4140 0.7359 0.0176; neighbours 1 P at 1.54 Å, 3 Ca at 2.35–2.54 Å
O ×4 at 0.4661 0.7420 0.1886; neighbours 1 P at 1.54 Å, 3 Ca at 2.35–2.45 Å
O ×4 at 0.8775 0.2290 0.9570; neighbours 1 P at 1.54 Å, 3 Ca at 2.35–2.49 Å
O ×4 at 0.6764 0.5841 0.1260; neighbours 1 P at 1.53 Å, 3 Ca at 2.33–3.02 Å
O ×4 at 0.2516 0.5795 0.2092; neighbours 1 P at 1.54 Å, 3 Ca at 2.35–2.89 Å
O ×4 at 0.9223 0.0843 0.0893; neighbours 1 P at 1.53 Å, 3 Ca at 2.34–3.06 Å
O ×4 at 0.6417 0.9430 0.1179; neighbours 1 P at 1.53 Å, 3 Ca at 2.34–2.60 Å
O ×4 at 0.2624 0.9402 0.2037; neighbours 1 P at 1.53 Å, 3 Ca at 2.33–2.66 Å
O ×4 at 0.9090 0.4429 0.0698; neighbours 1 P at 1.54 Å, 3 Ca at 2.34–2.59 Å
O ×4 at 0.0009 0.8052 0.2500; neighbours 1 H at 0.97 Å, 3 Ca at 2.37 Å
Volume 261.0 Å³ per formula unit, formation energy −1611 kcal/mol